## Polymorphs of SmCuSn (computed, ±0.5 kcal/mol)

a) P6_3mc, 65.7 Å³ per formula unit, energy above the lowest 0.0 kcal/mol
   Sm: 6 Cu at 2.98–3.46 Å, 6 Sn at 3.11–3.30 Å, 8 Sm at 3.71–4.52 Å
   Cu: 4 Sn at 2.67–3.14 Å, 6 Sm at 2.98–3.46 Å
   Sn: 4 Cu at 2.67–3.14 Å, 6 Sm at 3.11–3.30 Å
b) P6_3/mmc, 66.8 Å³ per formula unit, energy above the lowest 1.4 kcal/mol
   Sm: 6 Sn at 3.22 Å, 6 Cu at 3.22 Å, 8 Sm at 3.83–4.49 Å
   Cu: 3 Sn at 2.59 Å, 6 Sm at 3.22 Å
   Sn: 3 Cu at 2.59 Å, 6 Sm at 3.22 Å